## Crystal structures of Ir3C8O8 (calculated, from a machine-learned potential, ±12 kJ/mol)

1) C2/c, 289.8 Å³ per formula unit, relative energy 4.6 kJ/mol; a = 16.265 Å, b = 9.702 Å, c = 16.629 Å, β = 117.9 °
   Ir: 4 C at 1.90–2.22 Å, 4 Ir at 2.77 Å
   C: 1 O at 1.13–1.18 Å, 1 to 3 Ir at 1.90–2.22 Å
   O: 1 C at 1.13–1.18 Å
2) P2/c, 286.5 Å³ per formula unit, relative energy 0.0 kJ/mol; a = 13.434 Å, b = 12.676 Å, c = 18.314 Å, β = 132.7 °
   Ir: 3 to 4 C at 1.89–2.22 Å, 4 Ir at 2.74–2.82 Å
   C: 1 O at 1.14–1.17 Å, 1 to 2 Ir at 1.89–2.22 Å
   O: 1 C at 1.14–1.17 Å


## Crystal structures of CaIrN2 (±3 kJ/mol)

A) R-3m, 45.7 Å³ per formula unit, relative energy 0.0 kJ/mol
   Ca: 6 N at 2.41 Å
   Ir: 6 N at 2.12 Å
   N: 3 Ir at 2.12 Å, 3 Ca at 2.41 Å

B) P2_1/c, 53.8 Å³ per formula unit, relative energy 101.4 kJ/mol
   Ca: 6 N at 2.35–2.71 Å
   Ir: 4 N at 1.92–2.09 Å
   N: 2 Ir at 1.92–2.09 Å, 3 Ca at 2.35–2.71 Å


## Crystal structures of Ca3Ir2N4 (±1.4 kcal/mol)

A) Pnna, 130.8 Å³ per formula unit, relative energy 4.7 kcal/mol; a = 5.976 Å, b = 9.264 Å, c = 9.450 Å
   Ca: 5 to 6 N at 2.33–2.83 Å
   Ir: 2 to 4 N at 1.89–2.09 Å, 2 Ir at 2.61 Å
   N: 1 to 2 Ir at 1.89–2.09 Å, 4 Ca at 2.33–2.83 Å

B) Cc, 127.8 Å³ per formula unit, relative energy 0.0 kcal/mol; a = 10.762 Å, b = 9.055 Å, c = 5.247 Å, β = 91.4 °
   Ca: 5 to 6 N at 2.32–2.81 Å
   Ir: 3 to 4 N at 1.91–2.06 Å
   N: 1 to 2 Ir at 1.91–2.06 Å, 4 to 5 Ca at 2.32–2.81 Å


## Crystal structures of CdIrO3 (±7 meV/atom)

a) R-3, 60.8 Å³ per formula unit, energy above the lowest 0 meV/atom
   Cd: 6 O at 2.18–2.46 Å
   Ir: 6 O at 2.01 Å
   O: 2 Ir at 2.01 Å, 2 Cd at 2.18–2.46 Å
b) Pm-3m, 58.6 Å³ per formula unit, energy above the lowest 379 meV/atom
   Ir: 6 O at 1.94 Å
   O: 2 Ir at 1.94 Å